Relaxed crystal structures (computed, ±0.05 eV/atom)

LiFe2HP2O8
Space group P-1 (No. 2), 28 atoms in the conventional cell
Cell: a = 5.065 Å, b = 8.195 Å, c = 8.590 Å, α = 92.15 °, β = 95.96 °, γ = 106.53 °
Li ×2 at 0.3661 0.1631 0.6466; neighbours 4 O at 1.98–2.13 Å
Fe ×2 at 0.7676 0.9169 0.7292; neighbours 4 O at 1.94–2.04 Å
Fe ×2 at 0.7141 0.3924 0.0965; neighbours 5 O at 1.94–2.47 Å
P ×2 at 0.8518 0.2411 0.4279; neighbours 4 O at 1.52–1.59 Å
P ×2 at 0.1771 0.2444 0.9290; neighbours 4 O at 1.51–1.55 Å
H ×2 at 0.8757 0.4155 0.6302; neighbours 1 O at 0.99 Å
O ×2 at 0.6082 0.0876 0.3652; neighbours 1 P at 1.52 Å, 1 Fe at 1.98 Å, 1 Li at 2.09 Å
O ×2 at 0.1079 0.0900 0.8111; neighbours 1 P at 1.53 Å, 1 Fe at 1.94 Å, 1 Li at 2.02 Å
O ×2 at 0.9209 0.2948 0.9600; neighbours 1 P at 1.51 Å, 1 Fe at 1.94 Å
O ×2 at 0.7640 0.2991 0.5887; neighbours 1 H at 0.99 Å, 1 P at 1.59 Å, 1 Li at 2.13 Å
O ×2 at 0.1145 0.1861 0.4623; neighbours 1 P at 1.53 Å, 1 Li at 1.98 Å, 1 Fe at 2.04 Å
O ×2 at 0.8969 0.3879 0.3213; neighbours 1 P at 1.52 Å, 1 Fe at 2.06 Å
O ×2 at 0.3348 0.2093 0.0831; neighbours 1 P at 1.55 Å, 2 Fe at 1.98–2.06 Å
O ×2 at 0.3874 0.3913 0.8614; neighbours 1 P at 1.54 Å, 2 Fe at 2.01–2.47 Å
Volume 169.6 Å³ per formula unit, formation energy -2.144 eV/atom

---

Li4FeH12P6O24
Space group P-1 (No. 2), 47 atoms in the conventional cell
Cell: a = 7.224 Å, b = 9.047 Å, c = 9.247 Å, α = 116.64 °, β = 90.92 °, γ = 111.99 °
Li ×2 at 0.7762 0.7732 0.1532; neighbours 4 O at 1.92–2.01 Å
Li ×2 at 0.3775 0.8183 0.0626; neighbours 4 O at 1.93–2.05 Å
Fe ×1 at 0.0000 0.0000 0.5000; neighbours 6 O at 2.06–2.17 Å
P ×2 at 0.9626 0.3190 0.2320; neighbours 4 O at 1.48–1.61 Å
P ×2 at 0.1320 0.6815 0.2606; neighbours 4 O at 1.48–1.61 Å
P ×2 at 0.6975 0.1310 0.3823; neighbours 4 O at 1.48–1.59 Å
H ×2 at 0.2776 0.0632 0.9938; neighbours 1 O at 0.98 Å
H ×2 at 0.3501 0.2692 0.1181; neighbours 1 O at 0.97 Å
H ×2 at 0.4449 0.5866 0.1625; neighbours 1 O at 0.97 Å
H ×2 at 0.6081 0.6305 0.3034; neighbours 1 O at 0.97 Å
H ×2 at 0.7868 0.7423 0.5933; neighbours 1 O at 0.98 Å
H ×2 at 0.6692 0.8555 0.5998; neighbours 1 O at 0.98 Å
O ×2 at 0.8236 0.1724 0.0683; neighbours 1 P at 1.49 Å, 1 Li at 1.93 Å
O ×2 at 0.3567 0.1855 0.0086; neighbours 2 H at 0.97 Å, 2 Li at 2.01–2.05 Å
O ×2 at 0.9672 0.5093 0.2636; neighbours 2 P at 1.58–1.60 Å
O ×2 at 0.5761 0.5853 0.1849; neighbours 2 H at 0.97 Å, 1 Li at 1.92 Å
O ×2 at 0.2334 0.6295 0.1203; neighbours 1 P at 1.48 Å, 1 Li at 1.95 Å
O ×2 at 0.7976 0.0035 0.3430; neighbours 1 P at 1.50 Å, 1 Li at 1.98 Å, 1 Fe at 2.06 Å
O ×2 at 0.7527 0.7988 0.5338; neighbours 2 H at 0.98 Å, 1 Fe at 2.17 Å
O ×2 at 0.0267 0.8011 0.2791; neighbours 1 P at 1.49 Å, 1 Li at 2.01 Å, 1 Fe at 2.10 Å
O ×2 at 0.4881 0.0521 0.2838; neighbours 1 P at 1.48 Å, 1 Li at 2.02 Å
O ×2 at 0.3056 0.7789 0.4261; neighbours 2 P at 1.59–1.61 Å
O ×2 at 0.8462 0.3076 0.3759; neighbours 2 P at 1.58–1.61 Å
O ×2 at 0.1715 0.3366 0.2719; neighbours 1 P at 1.48 Å
Volume 488.4 Å³ per formula unit, formation energy -1.962 eV/atom